## Coordination of Yb by F alone, 21 crystal sites (computed, from a machine-learned potential)

neighbours  share
6           33%
8           29%
7           10%
4           10%
5           10%
9           10%

* * *

## Lowest-energy products of mixtures of solids, 0 K

YbF3 + RuF4: no products of lower energy found

MnCl2 + ZnCl2: no products of lower energy found

* * *

YbF3 + AgF: no products of lower energy found
BeTe + Bi: no products of lower energy found

* * *

## Bond lengths by coordination number

- Yb(III)–F: neighbours 8, average length, median 2.24 Å, average length, middle 80% 2.23–2.25 Å, crystals 5, example BaYb2F8

* * *

## Polymorphs of YbGa4 (±0.8 kcal/mol)

1) C2/m, 97.8 Å³ per formula unit, energy above the lowest 0.0 kcal/mol
   Yb: 16 Ga at 3.17–3.51 Å, 4 Yb at 4.30 Å
   Ga: 5 Ga at 2.44–2.63 Å, 4 Yb at 3.17–3.40 Å
   Ga: 5 Ga at 2.56–2.76 Å, 4 Yb at 3.32–3.51 Å

2) I4/mmm, 97.9 Å³ per formula unit, energy above the lowest 0.3 kcal/mol
   Yb: 16 Ga at 3.27–3.41 Å, 4 Yb at 4.29 Å
   Ga: 5 Ga at 2.42–2.59 Å, 4 Yb at 3.27 Å
   Ga: 8 Ga at 2.59–3.04 Å, 4 Yb at 3.41 Å

* * *

## Polymorphs of YbZn2Ga2 (±3 kJ/mol)

1) I4/mmm, 92.4 Å³ per formula unit, energy above the lowest 20.3 kJ/mol
   Yb: 8 Zn at 3.14 Å, 8 Ga at 3.43 Å, 4 Yb at 4.10 Å
   Zn: 1 Zn at 2.41 Å, 4 Ga at 2.57 Å, 4 Yb at 3.14 Å
   Ga: 4 Zn at 2.57 Å, 4 Ga at 2.90 Å, 4 Yb at 3.43 Å
2) I4/mmm, 92.2 Å³ per formula unit, energy above the lowest 0.0 kJ/mol
   Yb: 8 Ga at 3.16 Å, 8 Zn at 3.40 Å, 4 Yb at 4.13 Å
   Zn: 4 Ga at 2.54 Å, 4 Zn at 2.92 Å, 4 Yb at 3.40 Å
   Ga: 1 Ga at 2.44 Å, 4 Zn at 2.54 Å, 4 Yb at 3.16 Å